Crystal structure (calculated, ±0.7 kcal/mol per atom)

### TlBr
Space group Pm-3m (No. 221), 2 atoms in the conventional cell
Cell: a = 3.918 Å
Tl ×1 at 0.0000 0.0000 0.0000
Br ×1 at 0.5000 0.5000 0.5000
Volume 60.2 Å³ per formula unit, formation energy -39 kcal/mol
Same arrangement of atoms: ZnO, PrN, BaSe, MgIn